Relaxed crystal structures (computed, ±0.05 eV per atom)

### NaLu3
Space group Fm-3m (No. 225), 16 atoms in the conventional cell
Cell: a = 7.788 Å
Na ×4 at 0.5000 0.0000 0.0000; neighbours 14 Lu at 3.37–3.89 Å
Lu ×8 at 0.7500 0.7500 0.7500; neighbours 4 Na at 3.37 Å, 10 Lu at 3.37–3.89 Å
Lu ×4 at 0.5000 0.5000 0.0000; neighbours 8 Lu at 3.37 Å, 6 Na at 3.89 Å
Volume 118.1 Å³ per formula unit, formation energy 1.44 eV per formula unit

### NaLuO2
Space group I4_1/amd (No. 141), 16 atoms in the conventional cell, origin choice 2
Cell: a = 4.514 Å, c = 9.942 Å
Na ×4 at 0.0000 0.7500 0.6250; neighbours 6 O at 2.27–2.75 Å
Lu ×4 at 0.5000 0.2500 0.6250; neighbours 6 O at 2.22–2.27 Å
O ×8 at 0.5000 0.2500 0.8485; neighbours 3 Lu at 2.22–2.27 Å, 3 Na at 2.27–2.75 Å
Volume 50.6 Å³ per formula unit, formation energy -12.60 eV per formula unit

### NaLuO2
Space group C2/c (No. 15), 32 atoms in the conventional cell
Cell: a = 6.522 Å, b = 12.912 Å, c = 5.778 Å, β = 122.95 °
Na ×4 at 0.0000 0.5556 0.2500; neighbours 6 O at 2.37–2.63 Å
Na ×4 at 0.0000 0.6800 0.7500; neighbours 6 O at 2.35–2.62 Å
Lu ×4 at 0.5000 0.6933 0.7500; neighbours 6 O at 2.24 Å
Lu ×4 at 0.0000 0.9328 0.7500; neighbours 6 O at 2.23–2.26 Å
O ×8 at 0.2055 0.9365 0.2092; neighbours 3 Lu at 2.23–2.25 Å, 3 Na at 2.35–2.63 Å
O ×8 at 0.2698 0.6881 0.2890; neighbours 3 Lu at 2.24–2.26 Å, 3 Na at 2.36–2.62 Å
Volume 51.0 Å³ per formula unit, formation energy -12.65 eV per formula unit

### NaPd6LuO8
Space group Pm-3 (No. 200), 16 atoms in the conventional cell
Cell: a = 5.701 Å
Na ×1 at 0.5000 0.5000 0.5000; neighbours 8 O at 2.58 Å
Lu ×1 at 0.0000 0.0000 0.0000; neighbours 8 O at 2.36 Å
Pd ×6 at 0.7498 0.5000 0.0000; neighbours 4 O at 2.02 Å
O ×8 at 0.2387 0.7613 0.2387; neighbours 3 Pd at 2.02 Å, 1 Lu at 2.36 Å, 1 Na at 2.58 Å
Volume 185.3 Å³ per formula unit, formation energy -20.26 eV per formula unit

### NaLuTiO4
Space group Pbcm (No. 57), 28 atoms in the conventional cell
Cell: a = 11.987 Å, b = 5.391 Å, c = 5.238 Å
Na ×4 at 0.9111 0.9927 0.7500; neighbours 7 O at 2.27–2.98 Å
Lu ×4 at 0.3941 0.4713 0.7500; neighbours 8 O at 2.11–2.68 Å
Ti ×4 at 0.2423 0.9895 0.7500; neighbours 6 O at 1.74–2.38 Å
O ×4 at 0.4367 0.0796 0.7500; neighbours 4 Lu at 2.11–2.68 Å, 1 Ti at 2.38 Å
O ×4 at 0.2565 0.2500 0.5000; neighbours 2 Ti at 1.93 Å, 2 Lu at 2.42 Å, 2 Na at 2.73 Å
O ×4 at 0.9008 0.4407 0.7500; neighbours 1 Ti at 1.74 Å, 5 Na at 2.27–2.98 Å
O ×4 at 0.7026 0.2500 0.5000; neighbours 2 Ti at 1.95 Å, 2 Lu at 2.31 Å
Volume 84.6 Å³ per formula unit, formation energy -22.94 eV per formula unit

### NaLuS2
Space group R-3m (No. 166), 12 atoms in the conventional cell
Cell: a = 3.872 Å, c = 19.739 Å
Na ×3 at 0.3333 0.6667 0.6667; neighbours 6 S at 2.87 Å
Lu ×3 at 0.6667 0.3333 0.8333; neighbours 6 S at 2.68 Å
S ×6 at 0.0000 0.0000 0.7582; neighbours 3 Lu at 2.68 Å, 3 Na at 2.87 Å
Volume 85.4 Å³ per formula unit, formation energy -8.53 eV per formula unit

### LuNbO4
Space group C2/c (No. 15), 24 atoms in the conventional cell
Cell: a = 6.912 Å, b = 10.770 Å, c = 5.017 Å, β = 131.33 °
Lu ×4 at 0.0000 0.1289 0.2500; neighbours 8 O at 2.26–2.37 Å
Nb ×4 at 0.5000 0.1053 0.2500; neighbours 6 O at 1.85–2.36 Å
O ×8 at 0.2516 0.0315 0.7854; neighbours 2 Nb at 1.93–2.36 Å, 2 Lu at 2.27–2.37 Å
O ×8 at 0.1604 0.2884 0.6594; neighbours 1 Nb at 1.85 Å, 2 Lu at 2.26–2.32 Å
Volume 70.1 Å³ per formula unit, formation energy -20.69 eV per formula unit

### Lu2Nb2O7
Space group I4_1md (No. 109), 44 atoms in the conventional cell
Cell: a = 7.111 Å, c = 10.240 Å
Lu ×8 at 0.2446 0.5000 0.8868; neighbours 8 O at 2.18–2.48 Å
Nb ×8 at 0.5000 0.7183 0.6119; neighbours 6 O at 1.98–2.15 Å
O ×4 at 0.5000 0.0000 0.9840; neighbours 2 Nb at 1.99 Å, 2 Lu at 2.40 Å
O ×16 at 0.2214 0.7836 0.9940; neighbours 2 Nb at 1.98–2.09 Å, 2 Lu at 2.30–2.48 Å
O ×4 at 0.0000 0.5000 0.7578; neighbours 4 Lu at 2.18 Å
O ×4 at 0.5000 0.0000 0.5361; neighbours 2 Nb at 2.15 Å, 2 Lu at 2.32 Å
Volume 129.5 Å³ per formula unit, formation energy -36.48 eV per formula unit

* * *

Relaxed crystal structures (±3 kJ/mol per atom)

### LuNbO4
Space group P2/c (No. 13), 12 atoms in the conventional cell
Cell: a = 5.040 Å, b = 5.339 Å, c = 5.224 Å, β = 95.96 °
Lu ×2 at 0.0000 0.2414 0.7500; neighbours 8 O at 2.26–2.41 Å
Nb ×2 at 0.5000 0.7049 0.7500; neighbours 6 O at 1.85–2.24 Å
O ×4 at 0.2616 0.4397 0.4852; neighbours 2 Nb at 1.96–2.24 Å, 2 Lu at 2.27–2.41 Å
O ×4 at 0.2496 0.9244 0.5928; neighbours 1 Nb at 1.85 Å, 2 Lu at 2.26–2.31 Å
Volume 69.9 Å³ per formula unit, formation energy -1996 kJ/mol

---

### Lu3NbO7
Space group Pc (No. 7), 22 atoms in the conventional cell
Cell: a = 7.852 Å, b = 5.442 Å, c = 7.430 Å, β = 117.83 °
Lu ×2 at 0.9996 0.0251 0.9714; neighbours 6 O at 2.11–2.31 Å
Lu ×2 at 0.7892 0.4957 0.5454; neighbours 6 O at 2.08–3.00 Å
Lu ×2 at 0.2367 0.5361 0.9146; neighbours 8 O at 2.21–2.60 Å
Nb ×2 at 0.4611 0.0265 0.7988; neighbours 6 O at 1.88–2.36 Å
O ×2 at 0.9877 0.7905 0.7305; neighbours 4 Lu at 2.16–2.26 Å
O ×2 at 0.8993 0.3764 0.8458; neighbours 4 Lu at 2.08–2.60 Å
O ×2 at 0.4433 0.8528 0.0433; neighbours 2 Nb at 1.95–2.11 Å, 1 Lu at 2.25 Å
O ×2 at 0.7052 0.1193 0.3986; neighbours 1 Nb at 1.88 Å, 2 Lu at 2.26 Å
O ×2 at 0.2850 0.2371 0.1484; neighbours 1 Nb at 1.94 Å, 3 Lu at 2.28–2.51 Å
O ×2 at 0.5213 0.6684 0.4455; neighbours 1 Nb at 1.92 Å, 2 Lu at 2.10–2.41 Å
O ×2 at 0.1747 0.2600 0.6737; neighbours 4 Lu at 2.15–3.00 Å, 1 Nb at 2.36 Å
Volume 140.4 Å³ per formula unit, formation energy -3798 kJ/mol